# CaNb4O8 polymorphs (computed, from a machine-learned potential, ±2 kcal/mol)

A) Pmmn, 158.0 Å³ per formula unit, relative energy 0.1 kcal/mol
   Ca: 8 O at 2.25–2.56 Å
   Nb: 4 to 6 O at 1.95–2.20 Å, 0 to 1 Nb at 2.59–2.61 Å
   O: 2 to 3 Nb at 1.95–2.20 Å, 0 to 2 Ca at 2.25–2.56 Å

B) Cm, 157.9 Å³ per formula unit, relative energy 0.0 kcal/mol
   Ca: 8 O at 2.25–2.56 Å
   Nb: 4 to 6 O at 1.94–2.20 Å, 0 to 1 Nb at 2.60 Å
   O: 2 to 3 Nb at 1.94–2.20 Å, 0 to 2 Ca at 2.25–2.56 Å